Relaxed crystal structures (computed, machine-learned potential, ±5 kJ/mol per atom)

### Na4MgSi2Se6
Space group C2 (No. 5), 26 atoms in the conventional cell
Cell: a = 7.598 Å, b = 11.760 Å, c = 6.992 Å, β = 106.71 °
Na ×2 at 0.0000 0.5121 0.0000; neighbours 6 Se at 2.95–3.02 Å
Na ×2 at 0.0000 0.3584 0.5000; neighbours 6 Se at 2.99–3.11 Å
Na ×2 at 0.0000 0.6829 0.5000; neighbours 6 Se at 2.89–3.04 Å
Na ×2 at 0.0000 0.0471 0.5000; neighbours 6 Se at 2.92–3.13 Å
Mg ×2 at 0.0000 0.8725 0.0000; neighbours 6 Se at 2.74–2.80 Å
Si ×4 at 0.1586 0.1969 0.0545; neighbours 3 Se at 2.26–2.29 Å, 1 Si at 2.31 Å
Se ×4 at 0.7298 0.5313 0.2313; neighbours 1 Si at 2.29 Å, 1 Mg at 2.74 Å, 4 Na at 2.92–3.11 Å
Se ×4 at 0.7655 0.7060 0.7839; neighbours 1 Si at 2.27 Å, 1 Mg at 2.78 Å, 4 Na at 2.99–3.04 Å
Se ×4 at 0.2692 0.3509 0.2456; neighbours 1 Si at 2.26 Å, 1 Mg at 2.80 Å, 4 Na at 2.89–3.13 Å
Volume 299.2 Å³ per formula unit, formation energy -1441 kJ/mol

---

### ErCo2
Space group Fd-3m (No. 227), 24 atoms in the conventional cell, origin choice 2
Cell: a = 7.138 Å
Er ×8 at 0.6250 0.1250 0.6250; neighbours 12 Co at 2.96 Å, 4 Er at 3.09 Å
Co ×16 at 0.7500 0.2500 0.0000; neighbours 6 Co at 2.52 Å, 6 Er at 2.96 Å
Volume 45.5 Å³ per formula unit, formation energy -67 kJ/mol

---

### CaRhO3
Space group P2_1/m (No. 11), 30 atoms in the conventional cell
Cell: a = 8.818 Å, b = 3.111 Å, c = 12.407 Å, β = 103.99 °
Ca ×2 at 0.6152 0.2500 0.1688; neighbours 9 O at 2.36–2.69 Å
Ca ×2 at 0.9941 0.2500 0.1504; neighbours 9 O at 2.36–2.85 Å
Ca ×2 at 0.3308 0.7500 0.5533; neighbours 8 O at 2.31–2.65 Å
Rh ×2 at 0.2711 0.2500 0.0431; neighbours 6 O at 1.94–2.01 Å
Rh ×2 at 0.9988 0.7500 0.3924; neighbours 6 O at 1.92–2.06 Å
Rh ×2 at 0.6461 0.2500 0.6940; neighbours 6 O at 1.97–2.02 Å
O ×2 at 0.8732 0.2500 0.3206; neighbours 2 Rh at 1.99 Å, 3 Ca at 2.58–2.65 Å
O ×2 at 0.7874 0.7500 0.1178; neighbours 1 Rh at 1.94 Å, 4 Ca at 2.36 Å
O ×2 at 0.1280 0.7500 0.0475; neighbours 2 Rh at 2.01 Å, 3 Ca at 2.43–2.48 Å
O ×2 at 0.4146 0.7500 0.0498; neighbours 2 Rh at 1.99 Å, 3 Ca at 2.54–2.66 Å
O ×2 at 0.3269 0.2500 0.2053; neighbours 3 Rh at 1.95–1.97 Å, 2 Ca at 2.69–2.85 Å
O ×2 at 0.5794 0.7500 0.3086; neighbours 1 Rh at 1.98 Å, 4 Ca at 2.31–2.41 Å
O ×2 at 0.1237 0.7500 0.2853; neighbours 2 Rh at 1.92–1.98 Å, 2 Ca at 2.37 Å
O ×2 at 0.3907 0.2500 0.4135; neighbours 2 Rh at 2.02 Å, 3 Ca at 2.39–2.48 Å
O ×2 at 0.1177 0.2500 0.4851; neighbours 3 Rh at 2.03–2.06 Å, 2 Ca at 2.43 Å
Volume 55.0 Å³ per formula unit, formation energy -897 kJ/mol

---

### Li10Co4O9
Space group P4_2/nmc (No. 137), 46 atoms in the conventional cell, origin choice 2
Cell: a = 9.664 Å, c = 4.608 Å
Li ×4 at 0.7500 0.7500 0.5828; neighbours 4 O at 1.88–1.94 Å
Li ×16 at 0.9365 0.8945 0.5400; neighbours 4 O at 1.92–2.07 Å
Co ×8 at 0.7500 0.0894 0.5203; neighbours 4 O at 1.98 Å
O ×8 at 0.9240 0.0760 0.7500; neighbours 4 Li at 1.92–2.01 Å, 2 Co at 1.99 Å
O ×2 at 0.2500 0.7500 0.7500; neighbours 4 Co at 1.99 Å
O ×8 at 0.2500 0.0922 0.6782; neighbours 6 Li at 1.88–2.07 Å, 1 Co at 1.98 Å
Volume 215.2 Å³ per formula unit, formation energy -3969 kJ/mol

---

### Ca2ZnPb
Space group Cm (No. 8), 8 atoms in the conventional cell
Cell: a = 8.380 Å, b = 4.857 Å, c = 6.254 Å, β = 90.20 °
Ca ×2 at 0.4586 0.0000 0.8514; neighbours 3 Zn at 2.83 Å, 3 Pb at 3.30 Å, 3 Ca at 3.95 Å
Ca ×2 at 0.1247 0.0000 0.2973; neighbours 2 Zn at 3.02–3.23 Å, 3 Pb at 3.28 Å, 3 Ca at 3.95 Å
Zn ×2 at 0.6243 0.5000 0.7803; neighbours 5 Ca at 2.83–3.23 Å, 3 Pb at 3.08–3.10 Å
Pb ×2 at 0.7912 0.0000 0.5710; neighbours 3 Zn at 3.08–3.10 Å, 6 Ca at 3.28–3.30 Å
Volume 127.3 Å³ per formula unit, formation energy -75 kJ/mol

---

### La2AgIn
Space group Fm-3m (No. 225), 16 atoms in the conventional cell
Cell: a = 7.752 Å
La ×8 at 0.7500 0.7500 0.2500; neighbours 4 Ag at 3.36 Å, 4 In at 3.36 Å, 6 La at 3.88 Å
In ×4 at 0.0000 0.5000 0.5000; neighbours 8 La at 3.36 Å
Ag ×4 at 0.0000 0.5000 0.0000; neighbours 8 La at 3.36 Å
Volume 116.4 Å³ per formula unit, formation energy -156 kJ/mol

---

### LiFe2B2O6
Space group P1 (No. 1), 44 atoms in the conventional cell
Cell: a = 5.149 Å, b = 8.959 Å, c = 9.832 Å, α = 89.58 °, β = 89.10 °, γ = 89.65 °
Li ×1 at 0.1803 0.1605 0.1479; neighbours 4 O at 1.87–2.03 Å
Li ×1 at 0.3237 0.3291 0.8644; neighbours 5 O at 1.94–2.47 Å
Li ×1 at 0.6723 0.6718 0.1064; neighbours 4 O at 1.91–1.99 Å
Li ×1 at 0.8273 0.8308 0.4016; neighbours 4 O at 1.94–2.05 Å
Fe ×1 at 0.1514 0.8356 0.6398; neighbours 5 O at 1.91–2.23 Å
Fe ×1 at 0.1823 0.4921 0.1301; neighbours 5 O at 1.94–2.14 Å
Fe ×1 at 0.3283 0.9882 0.8770; neighbours 5 O at 1.93–2.10 Å
Fe ×1 at 0.3373 0.6547 0.3834; neighbours 5 O at 1.89–2.09 Å
Fe ×1 at 0.6762 0.3413 0.6329; neighbours 5 O at 1.86–2.06 Å
Fe ×1 at 0.6866 0.9952 0.1257; neighbours 5 O at 1.93–2.20 Å
Fe ×1 at 0.8217 0.1688 0.3781; neighbours 5 O at 1.88–2.04 Å
Fe ×1 at 0.8190 0.5155 0.8741; neighbours 5 O at 1.90–2.24 Å
B ×1 at 0.1746 0.5023 0.6348; neighbours 3 O at 1.36–1.38 Å
B ×1 at 0.1737 0.8277 0.1370; neighbours 3 O at 1.35–1.39 Å
B ×1 at 0.3257 0.9925 0.3725; neighbours 3 O at 1.36–1.39 Å
B ×1 at 0.3312 0.6668 0.8887; neighbours 3 O at 1.35–1.39 Å
B ×1 at 0.6556 0.0005 0.6225; neighbours 3 O at 1.34–1.41 Å
B ×1 at 0.6676 0.3328 0.1270; neighbours 3 O at 1.36–1.40 Å
B ×1 at 0.8409 0.5019 0.3806; neighbours 3 O at 1.36–1.39 Å
B ×1 at 0.8334 0.1663 0.8806; neighbours 3 O at 1.37–1.39 Å
O ×1 at 0.0995 0.4981 0.3435; neighbours 1 B at 1.38 Å, 2 Fe at 1.91–2.14 Å
O ×1 at 0.0977 0.1581 0.8889; neighbours 1 B at 1.37 Å, 1 Fe at 1.93 Å, 1 Li at 1.94 Å
O ×1 at 0.1898 0.7913 0.8468; neighbours 1 B at 1.39 Å, 2 Fe at 1.93–2.08 Å
O ×1 at 0.2211 0.8588 0.4165; neighbours 1 B at 1.38 Å, 2 Fe at 1.95–2.23 Å, 1 Li at 2.05 Å
O ×1 at 0.1711 0.1128 0.3503; neighbours 1 B at 1.36 Å, 1 Fe at 1.88 Å, 1 Li at 2.03 Å
O ×1 at 0.2001 0.5350 0.9155; neighbours 1 B at 1.39 Å, 1 Li at 2.01 Å, 2 Fe at 2.02–2.14 Å
O ×1 at 0.3243 0.3811 0.6629; neighbours 1 B at 1.36 Å, 1 Fe at 1.86 Å, 1 Li at 2.03 Å
O ×1 at 0.3010 0.9546 0.0886; neighbours 1 B at 1.39 Å, 1 Li at 2.03 Å, 2 Fe at 2.06–2.10 Å
O ×1 at 0.2786 0.6313 0.5806; neighbours 1 B at 1.38 Å, 2 Fe at 1.97–2.03 Å
O ×1 at 0.3210 0.7037 0.1751; neighbours 1 B at 1.39 Å, 1 Li at 1.94 Å, 2 Fe at 2.08 Å
O ×1 at 0.4071 0.3187 0.1112; neighbours 1 B at 1.36 Å, 2 Li at 1.87–2.47 Å, 1 Fe at 1.94 Å
O ×1 at 0.4088 0.9986 0.6792; neighbours 1 B at 1.38 Å, 2 Fe at 1.98–2.02 Å
O ×1 at 0.5912 0.9994 0.3448; neighbours 1 B at 1.39 Å, 2 Fe at 1.96–2.20 Å, 1 Li at 2.01 Å
O ×1 at 0.5892 0.6785 0.9091; neighbours 1 B at 1.35 Å, 1 Fe at 1.90 Å, 1 Li at 1.99 Å
O ×1 at 0.7108 0.2961 0.8362; neighbours 1 B at 1.39 Å, 1 Li at 2.03 Å, 2 Fe at 2.05–2.08 Å
O ×1 at 0.7237 0.3711 0.4259; neighbours 1 B at 1.39 Å, 2 Fe at 1.94–2.06 Å
O ×1 at 0.7011 0.6308 0.3721; neighbours 1 B at 1.36 Å, 1 Fe at 1.89 Å, 1 Li at 1.94 Å
O ×1 at 0.6800 0.0485 0.9214; neighbours 1 B at 1.38 Å, 2 Fe at 1.95–2.06 Å
O ×1 at 0.7960 0.4631 0.0970; neighbours 1 B at 1.37 Å, 1 Li at 1.97 Å, 2 Fe at 2.04–2.24 Å
O ×1 at 0.7956 0.8758 0.6002; neighbours 1 B at 1.34 Å, 1 Fe at 1.91 Å, 1 Li at 2.00 Å
O ×1 at 0.7558 0.1388 0.5790; neighbours 1 B at 1.41 Å, 2 Fe at 1.93–2.01 Å
O ×1 at 0.8099 0.2093 0.1740; neighbours 1 B at 1.40 Å, 1 Li at 1.97 Å, 2 Fe at 2.04–2.08 Å
O ×1 at 0.9118 0.8249 0.1509; neighbours 1 B at 1.35 Å, 1 Li at 1.91 Å, 1 Fe at 1.93 Å
O ×1 at 0.9114 0.5005 0.6639; neighbours 1 B at 1.38 Å, 2 Fe at 1.91–2.12 Å
Volume 113.4 Å³ per formula unit, formation energy -2321 kJ/mol

---

### Th4P6O23
Space group Pmc2_1 (No. 26), 66 atoms in the conventional cell
Cell: a = 7.056 Å, b = 10.405 Å, c = 12.831 Å
Th ×2 at 0.5000 0.9899 0.9154; neighbours 8 O at 2.27–2.50 Å
Th ×2 at 0.0000 0.5229 0.8173; neighbours 8 O at 2.24–2.51 Å
Th ×2 at 0.5000 0.5203 0.6851; neighbours 9 O at 2.22–2.74 Å
Th ×2 at 0.0000 0.9897 0.5879; neighbours 8 O at 2.25–2.50 Å
P ×2 at 0.5000 0.6250 0.9176; neighbours 4 O at 1.50–1.55 Å
P ×2 at 0.0000 0.8768 0.8658; neighbours 4 O at 1.51–1.54 Å
P ×4 at 0.7108 0.2246 0.7412; neighbours 4 O at 1.49–1.62 Å
P ×2 at 0.5000 0.8737 0.6369; neighbours 4 O at 1.51–1.54 Å
P ×2 at 0.0000 0.6262 0.5839; neighbours 4 O at 1.50–1.55 Å
O ×2 at 0.0000 0.4473 0.9810; neighbours 1 P at 1.52 Å, 1 Th at 2.24 Å
O ×2 at 0.5000 0.7674 0.9370; neighbours 1 P at 1.50 Å, 1 Th at 2.33 Å
O ×4 at 0.1691 0.9258 0.9311; neighbours 1 P at 1.54 Å, 2 Th at 2.44–2.50 Å
O ×2 at 0.0000 0.7316 0.8603; neighbours 1 P at 1.51 Å, 1 Th at 2.24 Å
O ×4 at 0.6679 0.5815 0.8479; neighbours 1 P at 1.55 Å, 2 Th at 2.45–2.48 Å
O ×4 at 0.3060 0.1540 0.8424; neighbours 1 P at 1.50 Å, 1 Th at 2.38 Å
O ×2 at 0.0000 0.9332 0.7574; neighbours 1 P at 1.51 Å, 1 Th at 2.25 Å
O ×4 at 0.7801 0.3631 0.7542; neighbours 1 P at 1.53 Å, 2 Th at 2.41–2.71 Å
O ×2 at 0.5000 0.9340 0.7443; neighbours 1 P at 1.51 Å, 1 Th at 2.27 Å
O ×2 at 0.5000 0.2574 0.6979; neighbours 2 P at 1.62 Å, 1 Th at 2.74 Å
O ×4 at 0.1938 0.1540 0.6548; neighbours 1 P at 1.49 Å, 1 Th at 2.35 Å
O ×4 at 0.1698 0.5834 0.6528; neighbours 1 P at 1.55 Å, 2 Th at 2.46–2.51 Å
O ×2 at 0.5000 0.7284 0.6460; neighbours 1 P at 1.52 Å, 1 Th at 2.22 Å
O ×4 at 0.3315 0.9211 0.5707; neighbours 1 P at 1.54 Å, 2 Th at 2.46–2.50 Å
O ×2 at 0.0000 0.7688 0.5649; neighbours 1 P at 1.50 Å, 1 Th at 2.32 Å
O ×2 at 0.5000 0.4499 0.5201; neighbours 1 P at 1.53 Å, 1 Th at 2.24 Å
Volume 471.0 Å³ per formula unit, formation energy -10306 kJ/mol

---

Relaxed crystal structures (±1.2 kcal/mol per atom)

### Cs2RuH4NCl5O3
Space group P2_1/c (No. 14), 64 atoms in the conventional cell
Cell: a = 11.621 Å, b = 6.904 Å, c = 16.052 Å, β = 105.04 °
Cs ×4 at 0.4531 0.4619 0.6577; neighbours 4 O at 3.20–3.98 Å, 8 Cl at 3.44–3.79 Å
Cs ×4 at 0.8439 0.3450 0.9230; neighbours 2 O at 3.01–3.95 Å, 8 Cl at 3.39–3.89 Å
H ×4 at 0.4089 0.3576 0.9203; neighbours 1 O at 0.99 Å
H ×4 at 0.3711 0.3863 0.0072; neighbours 1 O at 0.98 Å
H ×4 at 0.7256 0.2224 0.7001; neighbours 1 O at 0.97 Å
H ×4 at 0.7589 0.0228 0.7380; neighbours 1 O at 0.97 Å
Ru ×4 at 0.2017 0.1547 0.9000; neighbours 1 N at 1.72 Å, 1 O at 2.07 Å, 4 Cl at 2.37 Å
N ×4 at 0.9219 0.5150 0.6433; neighbours 1 O at 1.14 Å, 1 Ru at 1.72 Å
Cl ×4 at 0.1618 0.3391 0.5377; neighbours 1 Ru at 2.37 Å, 4 Cs at 3.47–3.89 Å
Cl ×4 at 0.2598 0.1710 0.7695; neighbours 1 Ru at 2.37 Å, 3 Cs at 3.54–3.79 Å
Cl ×4 at 0.6808 0.3721 0.5597; neighbours 1 Ru at 2.37 Å, 3 Cs at 3.47–3.62 Å
Cl ×4 at 0.8976 0.9557 0.6309; neighbours 1 Ru at 2.37 Å, 2 Cs at 3.42–3.51 Å
Cl ×4 at 0.4482 0.9672 0.6212; neighbours 4 Cs at 3.39–3.54 Å
O ×4 at 0.3568 0.3061 0.9547; neighbours 2 H at 0.98 Å, 1 Ru at 2.07 Å, 2 Cs at 3.66–3.98 Å
O ×4 at 0.0012 0.4154 0.6695; neighbours 1 N at 1.14 Å, 1 Cs at 3.95 Å
O ×4 at 0.7362 0.1502 0.7531; neighbours 2 H at 0.97 Å, 3 Cs at 3.01–3.90 Å
Volume 310.9 Å³ per formula unit, formation energy -455 kcal/mol

### Pr3Si2ClO8
Space group C2/c (No. 15), 56 atoms in the conventional cell
Cell: a = 14.155 Å, b = 6.397 Å, c = 8.720 Å, β = 98.48 °
Pr ×8 at 0.6844 0.3957 0.6697; neighbours 8 O at 2.42–2.85 Å, 1 Cl at 2.84 Å
Pr ×4 at 0.0000 0.5736 0.2500; neighbours 8 O at 2.53–2.67 Å, 2 Cl at 2.91–3.49 Å
Si ×8 at 0.6583 0.0548 0.0252; neighbours 4 O at 1.61–1.64 Å
Cl ×4 at 0.5000 0.5279 0.2500; neighbours 4 Pr at 2.84–3.49 Å
O ×8 at 0.8447 0.6143 0.6554; neighbours 1 Si at 1.61 Å, 3 Pr at 2.43–2.68 Å
O ×8 at 0.7384 0.4424 0.4176; neighbours 1 Si at 1.64 Å, 3 Pr at 2.42–2.59 Å
O ×8 at 0.5775 0.1266 0.5303; neighbours 1 Si at 1.63 Å, 3 Pr at 2.49–2.67 Å
O ×8 at 0.6431 0.2382 0.1455; neighbours 1 Si at 1.61 Å, 3 Pr at 2.42–2.85 Å
Volume 195.2 Å³ per formula unit, formation energy -1149 kcal/mol

### Ho2N3
Space group Ia-3 (No. 206), 80 atoms in the conventional cell
Cell: a = 10.732 Å
Ho ×24 at 0.7500 0.2787 0.5000; neighbours 6 N at 2.28–2.35 Å
Ho ×8 at 0.5000 0.0000 0.5000; neighbours 6 N at 2.31 Å
N ×48 at 0.6018 0.8621 0.6297; neighbours 4 Ho at 2.28–2.35 Å
Volume 77.3 Å³ per formula unit, formation energy -60 kcal/mol
Same arrangement of atoms: La2O3, Eu2O3, Dy2N3, Al2O3

### Sr2PtZn
Space group Fm-3m (No. 225), 16 atoms in the conventional cell
Cell: a = 7.455 Å
Sr ×8 at 0.7500 0.2500 0.7500; neighbours 4 Pt at 3.23 Å, 4 Zn at 3.23 Å, 6 Sr at 3.73 Å
Zn ×4 at 0.5000 0.5000 0.0000; neighbours 8 Sr at 3.23 Å
Pt ×4 at 0.5000 0.0000 0.0000; neighbours 8 Sr at 3.23 Å
Volume 103.6 Å³ per formula unit, formation energy -32 kcal/mol
Same arrangement of atoms: La2CdTl, Lu2AgHg, LiHo2Ir, Na2CdHg